Crystal structures of Sm3In (calculated, ±3 kJ/mol)

a) P6_3/mmc, 114.4 Å³ per formula unit, relative energy 2.7 kJ/mol; a = 6.901 Å, c = 5.547 Å
   Sm (0.346, 0.173, 0.750): 12 Sm at 3.32–4.79 Å, 4 In at 3.37–3.45 Å
   In (0.667, 0.333, 0.250): 12 Sm at 3.37–3.45 Å
b) Pm-3m, 113.8 Å³ per formula unit, relative energy 0.0 kJ/mol; a = 4.845 Å
   Sm (0.500, 0.000, 0.000): 4 In at 3.43 Å, 14 Sm at 3.43–4.85 Å
   In (0.500, 0.500, 0.500): 12 Sm at 3.43 Å


Crystal structures of Sm3OsO7 (±7 kJ/mol)

1) Cmcm, 145.2 Å³ per formula unit, relative energy 2.7 kJ/mol; a = 10.676 Å, b = 7.306 Å, c = 7.446 Å
   Sm: 7 to 8 O at 2.24–2.65 Å
   Os: 6 O at 1.96 Å
   O: 0 to 2 Os at 1.96 Å, 2 to 4 Sm at 2.24–2.65 Å

2) Pna2_1, 145.1 Å³ per formula unit, relative energy 0.0 kJ/mol; a = 14.687 Å, b = 7.396 Å, c = 10.690 Å
   Sm: 7 to 8 O at 2.23–2.87 Å
   Os: 6 O at 1.93–1.99 Å
   O: 2 to 4 Sm at 2.23–2.87 Å, 0 to 2 Os at 1.93–1.99 Å


Crystal structures of Sm3Pd (±3 kJ/mol)

1) Pm-3m, 102.5 Å³ per formula unit, energy above the lowest 63.7 kJ/mol
   Sm: 14 Sm at 3.31–4.68 Å, 4 Pd at 3.31 Å
   Pd: 12 Sm at 3.31 Å
2) Immm, 107.9 Å³ per formula unit, energy above the lowest 0.0 kJ/mol
   Sm: 4 Pd at 2.90–4.19 Å, 11 Sm at 3.40–4.47 Å
   Sm: 4 Pd at 3.26 Å, 10 Sm at 3.50–3.70 Å
   Pd: 12 Sm at 2.90–4.19 Å